Crystal structures (calculated, ±1.2 kcal/mol per atom)

MgCuAs
Space group Pnma (No. 62), 24 atoms in the conventional cell
Cell: a = 13.403 Å, b = 3.949 Å, c = 7.355 Å
Mg ×4 at 0.6421 0.7500 0.3268; neighbours 5 As at 2.66–2.85 Å, 6 Cu at 2.80–3.17 Å, 3 Mg at 3.47–3.48 Å
Mg ×4 at 0.8930 0.7500 0.4419; neighbours 5 As at 2.66–2.81 Å, 4 Cu at 2.79–3.35 Å, 3 Mg at 3.47–3.48 Å
Cu ×4 at 0.9350 0.7500 0.0700; neighbours 4 As at 2.53–2.55 Å, 4 Cu at 2.73–2.83 Å, 4 Mg at 2.79–2.88 Å
Cu ×4 at 0.6867 0.7500 0.6991; neighbours 4 As at 2.50–2.54 Å, 2 Cu at 2.73 Å, 6 Mg at 2.80–3.35 Å
As ×4 at 0.9993 0.7500 0.7468; neighbours 4 Cu at 2.53–2.55 Å, 5 Mg at 2.66–2.81 Å
As ×4 at 0.7472 0.7500 0.0201; neighbours 4 Cu at 2.50–2.54 Å, 5 Mg at 2.66–2.85 Å
Volume 48.7 Å³ per formula unit, formation energy -33 kcal/mol

La3Re2O9
Space group P-1 (No. 2), 28 atoms in the conventional cell
Cell: a = 5.656 Å, b = 6.842 Å, c = 11.103 Å, α = 77.13 °, β = 75.53 °, γ = 68.91 °
La ×2 at 0.7186 0.9053 0.6196; neighbours 11 O at 2.41–3.26 Å
La ×2 at 0.0025 0.7257 0.2689; neighbours 9 O at 2.42–2.94 Å
La ×2 at 0.2217 0.6642 0.8819; neighbours 9 O at 2.43–3.29 Å
Re ×2 at 0.4910 0.1114 0.9089; neighbours 4 O at 1.91–1.93 Å, 1 Re at 2.25 Å
Re ×2 at 0.3563 0.6210 0.5711; neighbours 6 O at 1.90–2.02 Å, 1 Re at 2.41 Å
O ×2 at 0.3711 0.3223 0.5751; neighbours 2 Re at 2.01 Å, 3 La at 2.45–3.16 Å
O ×2 at 0.8538 0.6898 0.0647; neighbours 1 Re at 1.93 Å, 3 La at 2.50–2.69 Å
O ×2 at 0.3007 0.9158 0.5929; neighbours 1 Re at 1.99 Å, 5 La at 2.41–3.29 Å
O ×2 at 0.6373 0.0221 0.1839; neighbours 1 Re at 1.92 Å, 3 La at 2.45–2.57 Å
O ×2 at 0.0649 0.6131 0.7101; neighbours 1 Re at 1.96 Å, 3 La at 2.43–2.47 Å
O ×2 at 0.4162 0.4430 0.3131; neighbours 1 Re at 1.92 Å, 3 La at 2.52–2.65 Å
O ×2 at 0.8234 0.9852 0.8130; neighbours 1 Re at 1.91 Å, 3 La at 2.42–2.65 Å
O ×2 at 0.1190 0.7558 0.4597; neighbours 1 Re at 1.90 Å, 3 La at 2.44–2.69 Å
O ×2 at 0.6139 0.3262 0.9283; neighbours 1 Re at 1.91 Å, 3 La at 2.53–2.65 Å
Volume 192.0 Å³ per formula unit, formation energy -922 kcal/mol

Ce2C3
Space group I-43d (No. 220), 40 atoms in the conventional cell
Cell: a = 8.431 Å
Ce ×16 at 0.8007 0.8007 0.8007; neighbours 9 C at 2.57–2.88 Å, 11 Ce at 3.47–3.85 Å
C ×24 at 0.5000 0.2500 0.5448; neighbours 1 C at 1.35 Å, 6 Ce at 2.57–2.88 Å
Volume 74.9 Å³ per formula unit, formation energy -43 kcal/mol
Same arrangement of atoms: Tb2C3, Gd2C3, Np2C3, La2C3

Li4V3P8O29
Space group P1 (No. 1), 88 atoms in the conventional cell
Cell: a = 9.473 Å, b = 9.505 Å, c = 14.112 Å, α = 90.16 °, β = 91.55 °, γ = 119.61 °
Li: neighbours 4 O at 1.85–2.23 Å
V: neighbours 6 O at 1.77–2.01 Å
P: neighbours 4 O at 1.46–1.60 Å
O: neighbours 1 to 2 P at 1.46–1.60 Å, 0 to 2 Li at 1.85–2.23 Å, 0 to 1 V at 1.77–2.01 Å
Volume 552.1 Å³ per formula unit, formation energy -2455 kcal/mol


Crystal structure (±0.7 kcal/mol per atom)

TaCl3O
Space group P2_1/c (No. 14), 20 atoms in the conventional cell
Cell: a = 3.819 Å, b = 10.853 Å, c = 11.483 Å, β = 109.06 °
Ta ×4 at 0.3409 0.6267 0.3732; neighbours 2 O at 1.83–2.01 Å, 4 Cl at 2.27–2.54 Å
Cl ×4 at 0.6042 0.6059 0.6059; neighbours 2 Ta at 2.54 Å
Cl ×4 at 0.3909 0.8345 0.3928; neighbours 1 Ta at 2.27 Å
Cl ×4 at 0.8333 0.1072 0.3345; neighbours 1 Ta at 2.27 Å
O ×4 at 0.8779 0.8872 0.8872; neighbours 2 Ta at 1.83–2.01 Å
Volume 112.5 Å³ per formula unit, formation energy -226 kcal/mol